# V2OF5 polymorphs (calculated, from a machine-learned potential, ±7 meV/atom)

a) P1, 99.2 Å³ per formula unit, relative energy 4 meV/atom; a = 5.049 Å, b = 5.104 Å, c = 5.280 Å, α = 90.4 °, β = 118.1 °, γ = 119.6 °
   V: 1 O at 1.62–2.00 Å, 5 F at 1.90–2.00 Å
   O: 2 V at 1.62–2.00 Å
   F: 2 V at 1.90–2.00 Å
b) P1, 99.4 Å³ per formula unit, relative energy 3 meV/atom; a = 5.113 Å, b = 5.311 Å, c = 16.873 Å, α = 83.2 °, β = 81.5 °, γ = 61.5 °
   V: 1 O at 1.62–2.00 Å, 5 F at 1.89–2.04 Å
   O: 2 V at 1.62–2.00 Å
   F: 2 V at 1.89–2.04 Å
c) P1, 90.6 Å³ per formula unit, relative energy 25 meV/atom; a = 4.538 Å, b = 4.758 Å, c = 4.762 Å, α = 61.7 °, β = 89.5 °, γ = 89.3 °
   V: 1 O at 1.62–2.02 Å, 5 F at 1.89–2.05 Å
   O: 2 V at 1.62–2.02 Å
   F: 2 V at 1.89–2.05 Å
d) P3_2, 99.2 Å³ per formula unit, relative energy 0 meV/atom; a = 5.088 Å, c = 13.272 Å
   V: 1 O at 1.62–2.00 Å, 5 F at 1.89–2.05 Å
   O: 2 V at 1.62–2.00 Å
   F: 2 V at 1.89–2.05 Å


# Median bond lengths in relaxed crystals

bond     neighbours  average length, median (Å)  average length, middle 80% (Å)  crystals  example
V(V)–F   6           1.77                        1.76–1.80                       17        NaVF6
Cr(V)–F  6           1.77                        1.75–1.79                       9         MgCr2F12
Mn(V)–F  6           1.96                        1.75–1.98                       6         LiMnF6


# LiVPO4F polymorphs (±1.2 kcal/mol)

A) P1, 88.5 Å³ per formula unit, energy above the lowest 12.1 kcal/mol; a = 6.169 Å, b = 10.652 Å, c = 10.781 Å, α = 89.2 °, β = 89.9 °, γ = 89.9 °
   Li: 2 to 4 O at 1.83–2.33 Å, 0 to 2 F at 1.89–2.23 Å
   V: 4 O at 1.89–2.08 Å, 2 F at 1.96–2.04 Å
   P: 4 O at 1.47–1.60 Å
   O: 1 P at 1.47–1.60 Å, 0 to 2 V at 1.89–2.08 Å, 0 to 2 Li at 1.83–2.33 Å
   F: 0 to 2 Li at 1.89–2.23 Å, 2 V at 1.96–2.04 Å
B) P2_1/c, 104.6 Å³ per formula unit, energy above the lowest 11.2 kcal/mol; a = 6.277 Å, b = 10.497 Å, c = 14.132 Å, β = 116.0 °
   Li: 0 to 2 F at 1.95–2.04 Å, 2 to 4 O at 1.93–2.28 Å
   V: 4 O at 1.92–2.02 Å, 2 F at 2.00–2.03 Å
   P: 4 O at 1.50–1.56 Å
   O: 1 P at 1.50–1.56 Å, 1 V at 1.92–2.02 Å, 0 to 2 Li at 1.93–2.28 Å
   F: 2 V at 2.00–2.03 Å, 1 Li at 1.95–2.04 Å
C) P-1, 85.8 Å³ per formula unit, energy above the lowest 0.0 kcal/mol; a = 5.124 Å, b = 5.280 Å, c = 7.240 Å, α = 106.8 °, β = 108.8 °, γ = 98.0 °
   Li: 1 F at 1.87 Å, 4 O at 2.03–2.17 Å
   V: 4 O at 1.93–2.01 Å, 2 F at 1.98 Å
   P: 4 O at 1.52–1.55 Å
   O: 1 P at 1.52–1.55 Å, 1 V at 1.93–2.01 Å, 0 to 2 Li at 2.03–2.17 Å
   F: 1 Li at 1.87 Å, 2 V at 1.98 Å